## Crystal structures of CrBiO4 (calculated, from a machine-learned potential, ±7 meV/atom)

1) Pc, 87.3 Å³ per formula unit, relative energy 3 meV/atom
   Cr: 4 O at 1.62–1.80 Å
   Bi: 7 to 8 O at 2.12–2.89 Å
   O: 1 Cr at 1.62–1.80 Å, 1 to 2 Bi at 2.12–2.89 Å
2) I4_1md, 87.2 Å³ per formula unit, relative energy 1 meV/atom
   Cr: 4 O at 1.63–1.80 Å
   Bi: 6 O at 2.23–2.47 Å
   O: 1 Cr at 1.63–1.80 Å, 1 to 2 Bi at 2.23–2.47 Å
3) P2_1/c, 82.0 Å³ per formula unit, relative energy 0 meV/atom
   Cr: 4 O at 1.63–1.78 Å
   Bi: 7 O at 2.20–2.87 Å
   O: 1 Cr at 1.63–1.78 Å, 1 to 2 Bi at 2.20–2.87 Å


## Crystal structures of MgCrFeBi2O6 (±1.7 kcal/mol)

a) P1, 154.3 Å³ per formula unit, energy above the lowest 10.7 kcal/mol
   Mg: 6 O at 1.97–2.37 Å
   Cr: 4 O at 1.99–2.10 Å
   Fe: 4 O at 1.96–2.09 Å
   Bi: 5 O at 2.09–2.78 Å
   O: 0 to 1 Fe at 1.96–2.09 Å, 0 to 1 Cr at 1.99–2.10 Å, 1 to 2 Bi at 2.09–2.78 Å, 1 Mg at 1.97–2.37 Å
b) P1, 151.7 Å³ per formula unit, energy above the lowest 0.0 kcal/mol
   Mg: 6 O at 2.03–2.47 Å
   Cr: 4 O at 1.99–2.06 Å
   Fe: 4 O at 1.97–2.06 Å
   Bi: 4 to 6 O at 2.09–2.86 Å
   O: 0 to 1 Cr at 1.99–2.06 Å, 1 to 2 Bi at 2.09–2.86 Å, 1 Mg at 2.03–2.47 Å, 0 to 1 Fe at 1.97–2.06 Å


## Relaxed crystal structures (±1.2 kcal/mol per atom)

### Li2Cr3BiO8
Space group P4_332 (No. 212), 56 atoms in the conventional cell
Cell: a = 8.461 Å
Li ×8; neighbours 4 O at 1.92–2.03 Å
Cr ×12; neighbours 6 O at 1.95–2.03 Å
Bi ×4; neighbours 6 O at 2.11 Å
O ×24; neighbours 2 Cr at 2.00–2.03 Å, 1 Li at 2.03 Å, 1 Bi at 2.11 Å
O ×8; neighbours 1 Li at 1.92 Å, 3 Cr at 1.95 Å
Volume 151.4 Å³ per formula unit, formation energy -653 kcal/mol
Same arrangement of atoms: Li2NiFe3O8, Li2Co3SnO8, Li2Ti3NbO8, Li2MnTi3O8

---

### La2AlGe
Space group Amm2 (No. 38), 8 atoms in the conventional cell
Cell: a = 4.158 Å, b = 4.573 Å, c = 11.560 Å
La ×2; neighbours 4 Ge at 3.20 Å, 3 Al at 3.32–3.37 Å, 10 La at 3.89–4.57 Å
La ×2; neighbours 4 Al at 3.21 Å, 3 Ge at 3.30–3.37 Å, 10 La at 3.89–4.57 Å
Al ×2; neighbours 2 Ge at 2.62 Å, 7 La at 3.21–3.37 Å
Ge ×2; neighbours 2 Al at 2.62 Å, 7 La at 3.20–3.37 Å
Volume 109.9 Å³ per formula unit, formation energy -68 kcal/mol

---

### MgCo2V2O8
Space group Imm2 (No. 44), 26 atoms in the conventional cell
Cell: a = 5.554 Å, b = 6.625 Å, c = 7.681 Å
Mg ×2; neighbours 6 O at 2.00–2.19 Å
V ×2; neighbours 4 O at 1.70–1.76 Å
V ×2; neighbours 4 O at 1.65–1.79 Å
Co ×4; neighbours 6 O at 1.97–2.22 Å
O ×4; neighbours 1 V at 1.70 Å, 1 Mg at 2.00 Å, 1 Co at 2.16 Å
O ×4; neighbours 1 V at 1.79 Å, 2 Co at 2.08 Å, 1 Mg at 2.13 Å
O ×4; neighbours 1 V at 1.76 Å, 1 Mg at 2.19 Å, 2 Co at 2.22 Å
O ×4; neighbours 1 V at 1.65 Å, 1 Co at 1.97 Å
Volume 141.3 Å³ per formula unit, formation energy -642 kcal/mol

---

### Mg23La6Sb
Space group Fm-3m (No. 225), 120 atoms in the conventional cell
Cell: a = 14.628 Å
La ×24; neighbours 1 Sb at 3.17 Å, 13 Mg at 3.47–4.15 Å, 4 La at 4.48 Å
Mg ×32; neighbours 9 Mg at 2.99–3.31 Å, 3 La at 3.58 Å
Mg ×32; neighbours 7 Mg at 3.13–3.18 Å, 3 La at 3.47 Å
Mg ×24; neighbours 8 Mg at 2.99–3.18 Å, 4 La at 3.69 Å
Mg ×4; neighbours 8 Mg at 3.13 Å, 6 La at 4.15 Å
Sb ×4; neighbours 6 La at 3.17 Å
Volume 782.5 Å³ per formula unit, formation energy -154 kcal/mol
Same arrangement of atoms: Mg23Ce6Ge, Mg23Ce6Si, Mg23Ce6Sb, Mg23La6Si

---

### Pr7BP2O17
Space group P2_1/c (No. 14), 108 atoms in the conventional cell
Cell: a = 6.858 Å, b = 17.556 Å, c = 13.370 Å, β = 113.70 °
Pr ×4; neighbours 7 O at 2.28–2.54 Å
Pr ×4; neighbours 8 O at 2.32–3.28 Å
Pr ×4; neighbours 9 O at 2.31–3.22 Å
Pr ×4; neighbours 8 O at 2.31–2.98 Å
Pr ×4; neighbours 9 O at 2.27–3.33 Å
Pr ×4; neighbours 8 O at 2.25–2.82 Å
Pr ×4; neighbours 7 O at 2.29–2.66 Å
B ×4; neighbours 3 O at 1.36–1.40 Å
P ×4; neighbours 4 O at 1.53–1.55 Å
P ×4; neighbours 4 O at 1.51–1.55 Å
O ×4; neighbours 1 B at 1.38 Å, 3 Pr at 2.51–2.60 Å
O ×4; neighbours 4 Pr at 2.29–2.67 Å
O ×4; neighbours 4 Pr at 2.25–2.41 Å
O ×4; neighbours 1 P at 1.55 Å, 3 Pr at 2.51–2.66 Å
O ×4; neighbours 1 P at 1.53 Å, 2 Pr at 2.45–2.66 Å
O ×4; neighbours 4 Pr at 2.32–2.45 Å
O ×4; neighbours 4 Pr at 2.27–2.39 Å
O ×4; neighbours 1 B at 1.40 Å, 3 Pr at 2.40–2.51 Å
O ×4; neighbours 1 P at 1.54 Å, 3 Pr at 2.44–2.80 Å
O ×4; neighbours 1 P at 1.53 Å, 3 Pr at 2.53–3.28 Å
O ×4; neighbours 4 Pr at 2.28–2.38 Å
O ×4; neighbours 1 B at 1.36 Å, 3 Pr at 2.47–2.71 Å
O ×4; neighbours 1 P at 1.54 Å, 2 Pr at 2.47–2.51 Å
O ×4; neighbours 4 Pr at 2.35–2.52 Å
O ×4; neighbours 1 P at 1.51 Å, 3 Pr at 2.54–3.22 Å
O ×4; neighbours 1 P at 1.53 Å, 4 Pr at 2.44–3.33 Å
O ×4; neighbours 1 P at 1.55 Å, 3 Pr at 2.43–2.66 Å
Volume 368.5 Å³ per formula unit, formation energy -2193 kcal/mol

---

### CaSb2O5
Space group Pmmn (No. 59), 16 atoms in the conventional cell
Cell: a = 3.819 Å, b = 13.557 Å, c = 5.010 Å
Ca ×2; neighbours 8 O at 2.50–2.78 Å
Sb ×4; neighbours 4 O at 1.87–2.02 Å
O ×2; neighbours 2 Sb at 2.00 Å, 2 Ca at 2.50 Å
O ×4; neighbours 2 Sb at 2.02 Å, 1 Ca at 2.78 Å
O ×4; neighbours 1 Sb at 1.87 Å, 2 Ca at 2.50 Å
Volume 129.7 Å³ per formula unit, formation energy -324 kcal/mol


## Crystal structures of Mg14CrBi (±10 kJ/mol)

a) P-6m2, 358.4 Å³ per formula unit, energy above the lowest 0.0 kJ/mol; a = 6.347 Å, c = 10.270 Å
   Mg: 10 to 12 Mg at 3.08–3.23 Å, 0 to 2 Cr at 3.07–3.17 Å, 0 to 2 Bi at 3.17–3.23 Å
   Cr: 12 Mg at 3.07–3.17 Å
   Bi: 12 Mg at 3.17–3.23 Å

b) Amm2, 359.1 Å³ per formula unit, energy above the lowest 7.1 kJ/mol; a = 10.321 Å, b = 6.339 Å, c = 10.978 Å
   Mg: 8 to 12 Mg at 3.09–3.25 Å, 0 to 2 Bi at 3.14–3.21 Å, 0 to 2 Cr at 3.11–3.18 Å
   Cr: 10 Mg at 3.11–3.18 Å, 2 Bi at 3.17 Å
   Bi: 10 Mg at 3.14–3.21 Å, 2 Cr at 3.17 Å


## Crystal structures of Mg14CrBiO16 (±7 meV/atom)

a) Pm, 338.7 Å³ per formula unit, energy above the lowest 26 meV/atom; a = 8.241 Å, b = 4.101 Å, c = 10.030 Å, β = 92.3 °
   Mg: 5 to 6 O at 1.99–2.27 Å
   Cr: 5 O at 1.99–2.34 Å
   Bi: 5 O at 2.21–2.83 Å
   O: 0 to 2 Cr at 1.99–2.34 Å, 3 to 6 Mg at 1.99–2.27 Å, 0 to 2 Bi at 2.21–2.83 Å

b) P1, 371.6 Å³ per formula unit, energy above the lowest 0 meV/atom; a = 4.112 Å, b = 8.269 Å, c = 11.117 Å, α = 100.5 °, β = 90.3 °, γ = 90.0 °
   Mg: 5 to 6 O at 2.00–2.29 Å
   Cr: 5 O at 2.00–2.42 Å
   Bi: 4 O at 2.25–2.36 Å
   O: 3 to 6 Mg at 2.00–2.29 Å, 0 to 2 Cr at 2.00–2.42 Å, 0 to 2 Bi at 2.25–2.36 Å


## Crystal structures of CrBiO3 (±3 kJ/mol)

1) R3c, 58.8 Å³ per formula unit, energy above the lowest 2.3 kJ/mol
   Cr: 6 O at 1.97–2.00 Å
   Bi: 6 O at 2.32–2.45 Å
   O: 2 Cr at 1.97–2.00 Å, 2 Bi at 2.32–2.45 Å

2) P1, 74.5 Å³ per formula unit, energy above the lowest 440.3 kJ/mol
   Cr: 4 to 5 O at 1.88–2.09 Å
   Bi: 4 to 5 O at 2.30–2.91 Å
   O: 0 to 1 O at 1.47–1.51 Å, 1 to 2 Cr at 1.88–2.09 Å, 1 to 3 Bi at 2.30–2.91 Å

3) C2/c, 58.6 Å³ per formula unit, energy above the lowest 0.0 kJ/mol
   Cr: 6 O at 1.96–2.01 Å
   Bi: 7 O at 2.22–2.90 Å
   O: 2 Cr at 1.96–2.01 Å, 2 to 3 Bi at 2.22–2.90 Å

4) Pnma, 57.4 Å³ per formula unit, energy above the lowest 3.6 kJ/mol
   Cr: 6 O at 1.99 Å
   Bi: 8 O at 2.28–2.66 Å
   O: 2 Cr at 1.99 Å, 2 to 3 Bi at 2.28–2.66 Å